## Relaxed crystal structure (calculated, ±1.2 kcal/mol per atom)

### KCa2H9P4O17
Space group P2_1/c (No. 14), 132 atoms in the conventional cell
Cell: a = 7.339 Å, b = 19.044 Å, c = 12.787 Å, β = 124.75 °
K ×4 at 0.8131 0.9015 0.6651; neighbours 9 O at 2.76–3.53 Å
Ca ×4 at 0.3461 0.7513 0.9372; neighbours 7 O at 2.30–2.48 Å
Ca ×4 at 0.7642 0.7289 0.8561; neighbours 7 O at 2.30–2.51 Å
P ×4 at 0.1779 0.9016 0.5096; neighbours 4 O at 1.49–1.60 Å
P ×4 at 0.4608 0.8833 0.7874; neighbours 4 O at 1.48–1.62 Å
P ×4 at 0.8289 0.7270 0.6428; neighbours 4 O at 1.51–1.61 Å
P ×4 at 0.1934 0.6777 0.6377; neighbours 4 O at 1.50–1.61 Å
H ×4 at 0.3489 0.0022 0.5590; neighbours 1 O at 1.00 Å
H ×4 at 0.4494 0.9958 0.8197; neighbours 1 O at 1.00 Å
H ×4 at 0.1941 0.5807 0.5416; neighbours 1 O at 1.00 Å
H ×4 at 0.6550 0.5948 0.6399; neighbours 1 O at 0.98 Å
H ×4 at 0.8134 0.5666 0.7724; neighbours 1 O at 0.98 Å
H ×4 at 0.3602 0.5469 0.7760; neighbours 1 O at 0.97 Å
H ×4 at 0.3778 0.5728 0.8970; neighbours 1 O at 0.97 Å
H ×4 at 0.1706 0.9926 0.8969; neighbours 1 O at 0.97 Å
H ×4 at 0.2428 0.9165 0.8995; neighbours 1 O at 0.98 Å
O ×4 at 0.3493 0.8664 0.4979; neighbours 1 P at 1.51 Å, 1 Ca at 2.37 Å, 1 K at 2.88 Å
O ×4 at 0.1949 0.9831 0.5028; neighbours 1 H at 1.00 Å, 1 P at 1.56 Å, 1 K at 3.05 Å
O ×4 at 0.9428 0.8803 0.4150; neighbours 1 P at 1.49 Å, 1 Ca at 2.34 Å
O ×4 at 0.2301 0.8859 0.6472; neighbours 2 P at 1.60–1.62 Å, 1 K at 3.21 Å
O ×4 at 0.6266 0.8401 0.7849; neighbours 1 P at 1.48 Å, 1 Ca at 2.30 Å, 1 K at 2.83 Å
O ×4 at 0.5462 0.9607 0.8153; neighbours 1 H at 1.00 Å, 1 P at 1.56 Å
O ×4 at 0.3911 0.8605 0.8717; neighbours 1 P at 1.50 Å, 1 Ca at 2.34 Å
O ×4 at 0.9798 0.7632 0.7693; neighbours 1 P at 1.51 Å, 2 Ca at 2.30–2.48 Å, 1 K at 2.89 Å
O ×4 at 0.6402 0.6916 0.6391; neighbours 1 P at 1.52 Å, 2 Ca at 2.48 Å
O ×4 at 0.7363 0.7748 0.5284; neighbours 1 P at 1.51 Å, 2 Ca at 2.33–2.45 Å, 1 K at 2.84 Å
O ×4 at 0.9706 0.6668 0.6320; neighbours 2 P at 1.61 Å
O ×4 at 0.3715 0.7042 0.7678; neighbours 1 P at 1.50 Å, 2 Ca at 2.45–2.47 Å
O ×4 at 0.2522 0.6002 0.6281; neighbours 1 H at 1.00 Å, 1 P at 1.56 Å
O ×4 at 0.1367 0.7209 0.5249; neighbours 1 P at 1.50 Å, 2 Ca at 2.42–2.51 Å
O ×4 at 0.7194 0.5505 0.6841; neighbours 2 H at 0.98 Å
O ×4 at 0.4040 0.5325 0.8602; neighbours 2 H at 0.97 Å, 2 K at 2.88–3.53 Å
O ×4 at 0.1406 0.9447 0.9088; neighbours 2 H at 0.97 Å, 1 K at 2.76 Å
Volume 367.1 Å³ per formula unit, formation energy -1646 kcal/mol